Relaxed crystal structures (calculated, from a machine-learned potential, ±4 kJ/mol per atom)

UO2
Space group Fm-3m (No. 225), 12 atoms in the conventional cell
Cell: a = 5.437 Å
U ×4 at 0.5000 0.0000 0.0000; neighbours 8 O at 2.35 Å
O ×8 at 0.7500 0.7500 0.2500; neighbours 4 U at 2.35 Å
Volume 40.2 Å³ per formula unit, formation energy −1090 kJ/mol

---

U2O5
Space group Pbam (No. 55), 56 atoms in the conventional cell
Cell: a = 6.886 Å, b = 30.791 Å, c = 4.136 Å
U ×4 at 0.7534 0.3414 0.0000; neighbours 6 O at 2.05–2.28 Å
U ×4 at 0.7940 0.7129 0.0000; neighbours 6 O at 2.07–2.27 Å
U ×4 at 0.7574 0.4749 0.0000; neighbours 7 O at 2.07–2.44 Å
U ×4 at 0.7932 0.0945 0.0000; neighbours 7 O at 2.06–2.56 Å
O ×4 at 0.4280 0.4652 0.0000; neighbours 3 U at 2.06–2.29 Å
O ×4 at 0.2563 0.0247 0.5000; neighbours 2 U at 2.07 Å
O ×4 at 0.0593 0.8313 0.0000; neighbours 3 U at 2.11–2.50 Å
O ×4 at 0.0623 0.4570 0.0000; neighbours 3 U at 2.17–2.44 Å
O ×4 at 0.7049 0.5971 0.5000; neighbours 2 U at 2.07 Å
O ×4 at 0.2019 0.2845 0.5000; neighbours 2 U at 2.07 Å
O ×4 at 0.6185 0.7733 0.0000; neighbours 3 U at 2.22–2.28 Å
O ×4 at 0.6651 0.4051 0.0000; neighbours 3 U at 2.05–2.56 Å
O ×4 at 0.7538 0.3386 0.5000; neighbours 2 U at 2.07 Å
O ×4 at 0.5689 0.1478 0.0000; neighbours 3 U at 2.20–2.25 Å
Volume 109.6 Å³ per formula unit, formation energy −2331 kJ/mol

---

UO3
Space group P2_12_12_1 (No. 19), 16 atoms in the conventional cell
Cell: a = 5.221 Å, b = 5.456 Å, c = 7.459 Å
U ×4 at 0.2848 0.8818 0.6819; neighbours 7 O at 1.83–2.55 Å
O ×4 at 0.9121 0.3697 0.0769; neighbours 3 U at 2.19–2.35 Å
O ×4 at 0.9208 0.1203 0.7503; neighbours 2 U at 1.86–2.36 Å
O ×4 at 0.0382 0.8593 0.0859; neighbours 2 U at 1.83–2.55 Å
Volume 53.1 Å³ per formula unit, formation energy −1243 kJ/mol

---

UO
Space group Fm-3m (No. 225), 8 atoms in the conventional cell
Cell: a = 4.868 Å
U ×4 at 0.0000 0.5000 0.0000; neighbours 6 O at 2.43 Å
O ×4 at 0.0000 0.0000 0.0000; neighbours 6 U at 2.43 Å
Volume 28.8 Å³ per formula unit, formation energy −496 kJ/mol

---

Relaxed crystal structures (±0.9 kcal/mol per atom)

### U3O10
Space group P2_1/c (No. 14), 52 atoms in the conventional cell
Cell: a = 5.812 Å, b = 19.449 Å, c = 7.946 Å, β = 115.57 °
U ×4 at 0.3095 0.7414 0.7746; neighbours 7 O at 1.85–2.89 Å
U ×4 at 0.2265 0.9586 0.7705; neighbours 9 O at 1.76–3.17 Å
U ×4 at 0.2136 0.1463 0.7811; neighbours 7 O at 1.96–2.36 Å
O ×4 at 0.5134 0.7309 0.5903; neighbours 3 U at 2.21–2.33 Å
O ×4 at 0.0334 0.7103 0.8952; neighbours 3 U at 1.96–2.89 Å
O ×4 at 0.0500 0.9418 0.3352; neighbours 1 O at 1.47 Å, 3 U at 2.22–3.17 Å
O ×4 at 0.0197 0.9453 0.8766; neighbours 1 U at 1.76 Å
O ×4 at 0.4999 0.1607 0.6446; neighbours 2 U at 1.87–2.36 Å
O ×4 at 0.0078 0.1785 0.9152; neighbours 2 U at 2.01–2.18 Å
O ×4 at 0.2197 0.8336 0.7481; neighbours 2 U at 1.85–2.44 Å
O ×4 at 0.4242 0.0703 0.9355; neighbours 3 U at 1.97–2.54 Å
O ×4 at 0.5392 0.4585 0.8140; neighbours 1 U at 1.76 Å
O ×4 at 0.0896 0.4337 0.0491; neighbours 1 O at 1.47 Å, 3 U at 2.28–2.63 Å
Volume 202.5 Å³ per formula unit, formation energy -845 kcal/mol

### UO3
Space group Pm (No. 6), 20 atoms in the conventional cell
Cell: a = 4.160 Å, b = 4.138 Å, c = 19.721 Å, β = 95.90 °
U ×1 at 0.4433 0.0000 0.3345; neighbours 6 O at 2.05–2.11 Å
U ×1 at 0.3399 0.0000 0.1238; neighbours 8 O at 2.07–2.44 Å
U ×1 at 0.2323 0.0000 0.9039; neighbours 6 O at 1.88–2.36 Å
U ×1 at 0.6599 0.0000 0.7561; neighbours 7 O at 2.00–2.66 Å
U ×1 at 0.5454 0.0000 0.5448; neighbours 6 O at 2.02–2.15 Å
O ×1 at 0.2792 0.0000 0.9996; neighbours 2 U at 1.88–2.44 Å
O ×1 at 0.3920 0.0000 0.2301; neighbours 2 U at 2.05–2.09 Å
O ×1 at 0.4955 0.0000 0.4419; neighbours 2 U at 2.02–2.11 Å
O ×1 at 0.5980 0.0000 0.6544; neighbours 2 U at 2.00–2.15 Å
O ×2 at 0.7211 0.2484 0.8810; neighbours 3 U at 2.36–2.66 Å
O ×1 at 0.5467 0.5000 0.5470; neighbours 2 U at 2.07 Å
O ×1 at 0.3375 0.5000 0.1189; neighbours 2 U at 2.07 Å
O ×1 at 0.6598 0.5000 0.7490; neighbours 2 U at 2.07 Å
O ×1 at 0.4438 0.5000 0.3353; neighbours 2 U at 2.07 Å
O ×1 at 0.0468 0.0000 0.5477; neighbours 2 U at 2.08 Å
O ×1 at 0.9435 0.0000 0.3348; neighbours 2 U at 2.08 Å
O ×1 at 0.8557 0.0000 0.1561; neighbours 1 O at 1.49 Å, 2 U at 2.17 Å
O ×1 at 0.8187 0.0000 0.0803; neighbours 1 O at 1.49 Å, 2 U at 2.25 Å
O ×1 at 0.1799 0.0000 0.7961; neighbours 3 U at 2.11–2.22 Å
Volume 67.5 Å³ per formula unit, formation energy -262 kcal/mol